## Relaxed crystal structures (computed, from a machine-learned potential, ±0.04 eV per atom)

CeTh3O8
Space group Cmmm (No. 65), 24 atoms in the conventional cell
Cell: a = 7.811 Å, b = 11.050 Å, c = 3.907 Å
Ce ×2 at 0.0000 0.0000 0.0000
Th ×4 at 0.7500 0.7500 0.5000
Th ×2 at 0.0000 0.5000 0.0000
O ×4 at 0.0000 0.3747 0.5000
O ×8 at 0.2467 0.1238 0.0000
O ×4 at 0.0000 0.1221 0.5000
Volume 168.6 Å³ per formula unit, formation energy -49.66 eV per formula unit

---

Ce3Th2O9
Space group Imm2 (No. 44), 28 atoms in the conventional cell
Cell: a = 3.929 Å, b = 19.398 Å, c = 5.609 Å
Ce ×4 at 0.0000 0.1045 0.0101
Ce ×2 at 0.5000 0.0000 0.4562
Th ×4 at 0.0000 0.3020 0.0017
O ×4 at 0.5000 0.0836 0.7343
O ×4 at 0.0000 0.1992 0.7505
O ×4 at 0.0000 0.2023 0.2568
O ×4 at 0.5000 0.1014 0.2467
O ×2 at 0.0000 0.0000 0.2669
Volume 213.7 Å³ per formula unit, formation energy -55.22 eV per formula unit

---

Ce4ThO10
Space group I4/mmm (No. 139), 30 atoms in the conventional cell
Cell: a = 3.836 Å, c = 27.131 Å
Ce ×4 at 0.5000 0.5000 0.8984
Ce ×4 at 0.0000 0.0000 0.7995
Th ×2 at 0.5000 0.5000 0.5000
O ×8 at 0.0000 0.5000 0.6511
O ×8 at 0.5000 0.0000 0.5519
O ×4 at 0.5000 0.0000 0.7500
Volume 199.7 Å³ per formula unit, formation energy -58.40 eV per formula unit
Same arrangement of atoms: Ce4ZrO10, ThU4O10, Ce4UO10


## Relaxed crystal structures (±0.04 eV/atom)

Ce3Th4O14
Space group C2/m (No. 12), 42 atoms in the conventional cell
Cell: a = 12.278 Å, b = 5.492 Å, c = 8.685 Å, β = 98.09 °
Ce ×4 at 0.0708 0.5000 0.7151; neighbours 8 O at 2.35–2.37 Å
Ce ×2 at 0.5000 0.5000 0.0000; neighbours 8 O at 2.36 Å
Th ×4 at 0.3582 0.5000 0.5718; neighbours 8 O at 2.39 Å
Th ×4 at 0.2861 0.0000 0.8583; neighbours 8 O at 2.38–2.40 Å
O ×8 at 0.2127 0.2531 0.6444; neighbours 1 Ce at 2.36 Å, 3 Th at 2.39 Å
O ×8 at 0.1405 0.2495 0.9279; neighbours 2 Ce at 2.36 Å, 2 Th at 2.38 Å
O ×8 at 0.4314 0.2502 0.7872; neighbours 2 Ce at 2.35 Å, 2 Th at 2.39 Å
O ×4 at 0.0000 0.7437 0.5000; neighbours 2 Ce at 2.36 Å, 2 Th at 2.39 Å
Volume 289.9 Å³ per formula unit, formation energy -4.055 eV/atom

---

Ce3Th2O9
Space group Cm (No. 8), 28 atoms in the conventional cell
Cell: a = 13.055 Å, b = 3.921 Å, c = 9.607 Å, β = 119.23 °
Ce ×2 at 0.0130 0.0000 0.0182; neighbours 6 O at 2.20–2.34 Å
Ce ×2 at 0.6829 0.5000 0.7956; neighbours 7 O at 2.37–2.58 Å
Ce ×2 at 0.3951 0.0000 0.5818; neighbours 7 O at 2.35–2.52 Å
Th ×2 at 0.6075 0.0000 0.4127; neighbours 8 O at 2.35–2.64 Å
Th ×2 at 0.3080 0.5000 0.1950; neighbours 8 O at 2.34–2.63 Å
O ×2 at 0.8202 0.0000 0.9475; neighbours 3 Ce at 2.26–2.58 Å, 1 Th at 2.46 Å
O ×2 at 0.5936 0.0000 0.6482; neighbours 3 Ce at 2.35–2.37 Å, 1 Th at 2.36 Å
O ×2 at 0.7096 0.5000 0.5676; neighbours 2 Ce at 2.36–2.38 Å, 2 Th at 2.43 Å
O ×2 at 0.4819 0.5000 0.7690; neighbours 4 Ce at 2.22–2.52 Å
O ×2 at 0.2929 0.5000 0.4276; neighbours 2 Th at 2.34 Å, 2 Ce at 2.43 Å
O ×2 at 0.5132 0.5000 0.2617; neighbours 1 Ce at 2.34 Å, 3 Th at 2.39–2.43 Å
O ×2 at 0.4050 0.0000 0.3409; neighbours 1 Ce at 2.38 Å, 3 Th at 2.38 Å
O ×2 at 0.2043 0.0000 0.0557; neighbours 2 Ce at 2.34–2.38 Å, 2 Th at 2.39 Å
O ×2 at 0.0868 0.5000 0.1248; neighbours 2 Ce at 2.20 Å, 2 Th at 2.63–2.64 Å
Volume 214.6 Å³ per formula unit, formation energy -3.960 eV/atom

---

Ce2ThO6
Space group P-3m1 (No. 164), 9 atoms in the conventional cell
Cell: a = 3.859 Å, c = 9.420 Å
Ce ×2 at 0.3333 0.6667 0.6625; neighbours 8 O at 2.30–2.36 Å
Th ×1 at 0.0000 0.0000 0.0000; neighbours 8 O at 2.38–2.42 Å
O ×2 at 0.0000 0.0000 0.2565; neighbours 3 Ce at 2.36 Å, 1 Th at 2.42 Å
O ×2 at 0.3333 0.6667 0.9122; neighbours 1 Ce at 2.35 Å, 3 Th at 2.38 Å
O ×2 at 0.6667 0.3333 0.5814; neighbours 4 Ce at 2.30–2.36 Å
Volume 121.5 Å³ per formula unit, formation energy -3.951 eV/atom

---

CeTi2O6
Space group C2/m (No. 12), 18 atoms in the conventional cell
Cell: a = 9.815 Å, b = 3.746 Å, c = 6.873 Å, β = 119.63 °
Ce ×2 at 0.0000 0.0000 0.0000; neighbours 8 O at 2.24–2.75 Å
Ti ×4 at 0.6775 0.5000 0.6114; neighbours 6 O at 1.85–2.10 Å
O ×4 at 0.0238 0.0000 0.6926; neighbours 2 Ti at 1.85–2.05 Å, 1 Ce at 2.24 Å
O ×4 at 0.8490 0.5000 0.9013; neighbours 1 Ti at 1.87 Å, 2 Ce at 2.27 Å
O ×4 at 0.7237 0.0000 0.5987; neighbours 3 Ti at 1.94–2.10 Å, 1 Ce at 2.75 Å
Volume 109.8 Å³ per formula unit, formation energy -3.443 eV/atom

---

CeTi2O6
Space group C2/c (No. 15), 36 atoms in the conventional cell
Cell: a = 10.435 Å, b = 8.481 Å, c = 5.142 Å, β = 114.86 °
Ce ×4 at 0.0000 0.8176 0.2500; neighbours 8 O at 2.22–2.58 Å
Ti ×8 at 0.7736 0.5815 0.5659; neighbours 6 O at 1.87–2.04 Å
O ×8 at 0.1380 0.7446 0.0406; neighbours 2 Ti at 1.87–2.01 Å, 1 Ce at 2.22 Å
O ×8 at 0.8662 0.4089 0.4706; neighbours 2 Ti at 1.89–1.93 Å, 1 Ce at 2.45 Å
O ×8 at 0.6364 0.4547 0.6493; neighbours 2 Ti at 1.98–2.04 Å, 2 Ce at 2.27–2.58 Å
Volume 103.2 Å³ per formula unit, formation energy -3.419 eV/atom

---

Ce2TiO5
Space group Pnma (No. 62), 32 atoms in the conventional cell
Cell: a = 10.816 Å, b = 3.859 Å, c = 11.390 Å
Ce ×4 at 0.6017 0.2500 0.2179; neighbours 7 O at 2.36–2.53 Å
Ce ×4 at 0.6368 0.2500 0.5592; neighbours 8 O at 2.42–3.37 Å
Ti ×4 at 0.6874 0.2500 0.8751; neighbours 5 O at 1.77–2.00 Å
O ×4 at 0.5086 0.7500 0.6029; neighbours 4 Ce at 2.36–2.43 Å
O ×4 at 0.5286 0.2500 0.8369; neighbours 1 Ti at 1.77 Å, 3 Ce at 2.47–3.37 Å
O ×4 at 0.7249 0.2500 0.0367; neighbours 1 Ti at 1.88 Å, 3 Ce at 2.45 Å
O ×4 at 0.7361 0.7500 0.8782; neighbours 2 Ti at 2.00 Å, 2 Ce at 2.48–2.53 Å
O ×4 at 0.7272 0.7500 0.2296; neighbours 1 Ti at 1.90 Å, 3 Ce at 2.36–2.44 Å
Volume 118.8 Å³ per formula unit, formation energy -3.695 eV/atom

---

Ce2Ti2O7
Space group Fd-3m (No. 227), 88 atoms in the conventional cell, origin choice 2
Cell: a = 10.310 Å
Ce ×16 at 0.2500 0.0000 0.7500; neighbours 8 O at 2.23–2.57 Å
Ti ×16 at 0.0000 0.2500 0.2500; neighbours 6 O at 1.98 Å
O ×48 at 0.0743 0.3750 0.3750; neighbours 2 Ti at 1.98 Å, 2 Ce at 2.57 Å
O ×8 at 0.3750 0.8750 0.8750; neighbours 4 Ce at 2.23 Å
Volume 137.0 Å³ per formula unit, formation energy -3.602 eV/atom

---

TlCeW2O8
Space group C2/c (No. 15), 48 atoms in the conventional cell
Cell: a = 10.808 Å, b = 10.703 Å, c = 7.592 Å, β = 130.46 °
Ce ×4 at 0.5000 0.2730 0.7500; neighbours 8 O at 2.38–2.70 Å
Tl ×4 at 0.5000 0.7090 0.7500; neighbours 8 O at 2.82–3.01 Å
W ×8 at 0.3075 0.0016 0.7673; neighbours 6 O at 1.78–2.30 Å
O ×8 at 0.3140 0.9304 0.5606; neighbours 2 W at 1.79–2.30 Å, 2 Tl at 2.82–2.99 Å
O ×8 at 0.7653 0.1570 0.8626; neighbours 1 W at 1.83 Å, 2 Ce at 2.44–2.70 Å
O ×8 at 0.5256 0.1054 0.9770; neighbours 2 W at 1.95–2.11 Å, 1 Ce at 2.38 Å, 1 Tl at 3.01 Å
O ×8 at 0.1315 0.9254 0.6881; neighbours 1 W at 1.78 Å, 1 Ce at 2.40 Å, 1 Tl at 3.00 Å
Volume 167.1 Å³ per formula unit, formation energy -2.516 eV/atom